# Crystal structures (computed, from a machine-learned potential, ±0.05 eV/atom)

### Cd3P2
Space group P4_2/nmc (No. 137), 40 atoms in the conventional cell, origin choice 2
Cell: a = 8.724 Å, c = 12.244 Å
Cd ×8 at 0.4618 0.2500 0.1313; neighbours 4 P at 2.53–3.03 Å, 4 Cd at 3.30–3.48 Å
Cd ×8 at 0.5071 0.2500 0.3985; neighbours 4 P at 2.50–2.79 Å, 5 Cd at 3.30–3.39 Å
Cd ×8 at 0.2500 0.5341 0.3514; neighbours 4 P at 2.56–3.00 Å, 3 Cd at 3.39–3.48 Å
P ×4 at 0.7500 0.7500 0.5103; neighbours 6 Cd at 2.51–3.00 Å
P ×4 at 0.7500 0.2500 0.5073; neighbours 6 Cd at 2.50–3.03 Å
P ×8 at 0.0075 0.9925 0.7500; neighbours 6 Cd at 2.59–2.79 Å
Volume 116.5 Å³ per formula unit, formation energy -0.090 eV/atom
Same arrangement of atoms: Cd3As2

### Cd3P
Space group Pm-3m (No. 221), 4 atoms in the conventional cell
Cell: a = 4.312 Å
Cd ×3 at 0.0000 0.5000 0.5000; neighbours 8 Cd at 3.05 Å, 4 P at 3.05 Å
P ×1 at 0.0000 0.0000 0.0000; neighbours 12 Cd at 3.05 Å
Volume 80.2 Å³ per formula unit, formation energy 0.209 eV/atom
Same arrangement of atoms: MnHg3, Tm3Np, PmNd3, Pm3Y

### Cd2P
Space group C2 (No. 5), 12 atoms in the conventional cell
Cell: a = 9.547 Å, b = 7.760 Å, c = 4.086 Å, β = 114.23 °
Cd ×4 at 0.1640 0.0486 0.6638; neighbours 3 P at 2.56–2.70 Å, 5 Cd at 2.86–3.57 Å
Cd ×2 at 0.5000 0.1814 0.0000; neighbours 4 P at 2.71–2.78 Å, 3 Cd at 3.08–3.10 Å
Cd ×2 at 0.0000 0.2842 0.0000; neighbours 2 P at 2.60 Å, 7 Cd at 3.07–3.57 Å
P ×4 at 0.7069 0.2219 0.7102; neighbours 6 Cd at 2.56–2.78 Å
Volume 69.0 Å³ per formula unit, formation energy 0.118 eV/atom

### CdPbP14
Space group P-1 (No. 2), 64 atoms in the conventional cell
Cell: a = 9.763 Å, b = 10.886 Å, c = 13.614 Å, α = 89.82 °, β = 76.80 °, γ = 86.98 °
Cd ×2 at 0.8024 0.0959 0.8931; neighbours 5 P at 2.57–3.02 Å
Cd ×2 at 0.7558 0.4010 0.3938; neighbours 5 P at 2.58–2.95 Å
P ×2 at 0.7140 0.3330 0.5793; neighbours 2 P at 2.20 Å, 1 Cd at 2.58 Å, 1 Pb at 2.82 Å
P ×2 at 0.7433 0.1698 0.0779; neighbours 2 P at 2.19 Å, 1 Cd at 2.57 Å, 1 Pb at 2.80 Å
P ×2 at 0.7575 0.7113 0.9285; neighbours 3 P at 2.19–2.23 Å
P ×2 at 0.7876 0.7900 0.4259; neighbours 3 P at 2.19–2.23 Å
P ×2 at 0.7311 0.8917 0.5732; neighbours 3 P at 2.20–2.23 Å
P ×2 at 0.7190 0.6074 0.0731; neighbours 3 P at 2.20–2.23 Å
P ×2 at 0.8127 0.3268 0.8465; neighbours 2 P at 2.18–2.20 Å, 1 Cd at 2.59 Å, 1 Pb at 3.01 Å
P ×2 at 0.7868 0.1690 0.3458; neighbours 2 P at 2.19 Å, 1 Cd at 2.60 Å, 1 Pb at 3.07 Å
P ×2 at 0.9117 0.8457 0.9465; neighbours 3 P at 2.19–2.24 Å, 1 Cd at 3.02 Å
P ×2 at 0.6266 0.6518 0.4370; neighbours 3 P at 2.18–2.25 Å, 1 Cd at 2.95 Å
P ×2 at 0.4282 0.1616 0.0566; neighbours 3 P at 2.19–2.22 Å
P ×2 at 0.0375 0.3370 0.5569; neighbours 3 P at 2.19–2.21 Å
P ×2 at 0.8819 0.1929 0.5863; neighbours 3 P at 2.20–2.30 Å
P ×2 at 0.5652 0.3048 0.0893; neighbours 3 P at 2.19–2.28 Å
P ×2 at 0.4630 0.7884 0.4024; neighbours 3 P at 2.20–2.31 Å
P ×2 at 0.0924 0.7050 0.9075; neighbours 3 P at 2.20–2.35 Å
P ×2 at 0.9392 0.4050 0.9413; neighbours 3 P at 2.18–2.35 Å
P ×2 at 0.5972 0.1021 0.4472; neighbours 3 P at 2.20–2.31 Å
P ×2 at 0.3870 0.5943 0.0606; neighbours 3 P at 2.20–2.28 Å
P ×2 at 0.0705 0.9113 0.5658; neighbours 3 P at 2.19–2.30 Å
P ×2 at 0.8861 0.8211 0.6579; neighbours 3 P at 2.19–2.22 Å
P ×2 at 0.5118 0.6845 0.1546; neighbours 3 P at 2.19–2.22 Å
P ×2 at 0.4650 0.1929 0.3520; neighbours 3 P at 2.17–2.22 Å, 1 Pb at 3.16 Å
P ×2 at 0.1332 0.3185 0.8442; neighbours 3 P at 2.18–2.21 Å
P ×2 at 0.9460 0.6315 0.6054; neighbours 2 P at 2.19 Å, 1 Pb at 2.78 Å, 1 Cd at 2.92 Å
P ×2 at 0.4892 0.8748 0.1054; neighbours 2 P at 2.19 Å, 1 Cd at 2.84 Å, 1 Pb at 2.89 Å
P ×2 at 0.4620 0.3814 0.4039; neighbours 2 P at 2.17 Å, 1 Pb at 2.81 Å, 1 Cd at 2.86 Å
P ×2 at 0.0972 0.1292 0.8925; neighbours 2 P at 2.18 Å, 1 Pb at 2.73 Å, 1 Cd at 2.92 Å
Pb ×2 at 0.7105 0.5233 0.7202; neighbours 4 P at 2.78–3.01 Å
Pb ×2 at 0.6646 0.9867 0.2212; neighbours 5 P at 2.73–3.16 Å
Volume 351.7 Å³ per formula unit, formation energy 0.036 eV/atom

### PrCd3P3
Space group P6_3/mmc (No. 194), 14 atoms in the conventional cell
Cell: a = 4.259 Å, c = 20.816 Å
Pr ×2 at 0.0000 0.0000 0.5000; neighbours 6 P at 2.94 Å, 6 Cd at 3.60 Å, 6 Pr at 4.26 Å
Cd ×2 at 0.3333 0.6667 0.7500; neighbours 3 P at 2.46 Å, 6 Cd at 3.56 Å
Cd ×4 at 0.6667 0.3333 0.6263; neighbours 4 P at 2.57–2.66 Å, 3 Cd at 3.56 Å, 3 Pr at 3.60 Å
P ×2 at 0.6667 0.3333 0.7500; neighbours 5 Cd at 2.46–2.57 Å
P ×4 at 0.6667 0.3333 0.0774; neighbours 3 Cd at 2.66 Å, 3 Pr at 2.94 Å
Volume 163.5 Å³ per formula unit, formation energy -0.592 eV/atom
Same arrangement of atoms: LuAl3C3, YbAl3C3, TmAl3C3, ScAl3C3

### Pt5CdP
Space group P4/mmm (No. 123), 7 atoms in the conventional cell
Cell: a = 3.916 Å, c = 6.994 Å
Cd ×1 at 0.0000 0.0000 0.0000; neighbours 12 Pt at 2.77–2.86 Å
P ×1 at 0.5000 0.5000 0.5000; neighbours 8 Pt at 2.42 Å
Pt ×4 at 0.5000 0.0000 0.2978; neighbours 2 P at 2.42 Å, 7 Pt at 2.77–2.86 Å, 2 Cd at 2.86 Å
Pt ×1 at 0.5000 0.5000 0.0000; neighbours 4 Cd at 2.77 Å, 8 Pt at 2.86 Å
Volume 107.2 Å³ per formula unit, formation energy -0.336 eV/atom
Same arrangement of atoms: Pd5ZnP, Pd5InAs, Pt5ZnP, Pt5TlAs

### Rb2CdP2Se6
Space group P2_1/c (No. 14), 22 atoms in the conventional cell
Cell: a = 6.632 Å, b = 12.611 Å, c = 9.245 Å, β = 125.24 °
Rb ×4 at 0.7194 0.1825 0.9804; neighbours 10 Se at 3.43–4.03 Å
Cd ×2 at 0.0000 0.0000 0.5000; neighbours 6 Se at 2.76–2.96 Å
P ×4 at 0.3527 0.0399 0.3729; neighbours 3 Se at 2.18 Å, 1 P at 2.25 Å
Se ×4 at 0.2412 0.1791 0.4496; neighbours 1 P at 2.18 Å, 1 Cd at 2.96 Å, 4 Rb at 3.49–4.03 Å
Se ×4 at 0.0477 0.9275 0.2342; neighbours 1 P at 2.18 Å, 1 Cd at 2.81 Å, 3 Rb at 3.43–3.83 Å
Se ×4 at 0.5307 0.4287 0.7398; neighbours 1 P at 2.18 Å, 1 Cd at 2.76 Å, 3 Rb at 3.57–3.64 Å
Volume 315.8 Å³ per formula unit, formation energy -0.731 eV/atom

### CdPS3
Space group R-3 (No. 148), 30 atoms in the conventional cell
Cell: a = 6.186 Å, c = 19.341 Å
Cd ×6 at 0.0000 0.0000 0.3287; neighbours 6 S at 2.69–2.73 Å
P ×6 at 0.0000 0.0000 0.0573; neighbours 3 S at 2.03 Å, 1 P at 2.21 Å
S ×18 at 0.3094 0.9899 0.0868; neighbours 1 P at 2.03 Å, 2 Cd at 2.69–2.73 Å
Volume 106.8 Å³ per formula unit, formation energy -0.544 eV/atom
Same arrangement of atoms: MgPSe3